# Crystal structures (calculated, from a machine-learned potential, ±0.04 eV/atom)

Cs2AgNbS4
Space group Fddd (No. 70), 64 atoms in the conventional cell, origin choice 2
Cell: a = 5.914 Å, b = 13.946 Å, c = 24.223 Å
Cs ×16 at 0.8750 0.3750 0.1953; neighbours 8 S at 3.50–3.83 Å
Nb ×8 at 0.1250 0.1250 0.1250; neighbours 4 S at 2.29 Å
Ag ×8 at 0.8750 0.3750 0.8750; neighbours 4 S at 2.54 Å
S ×32 at 0.5911 0.2779 0.9300; neighbours 1 Nb at 2.29 Å, 1 Ag at 2.54 Å, 4 Cs at 3.50–3.83 Å
Volume 249.7 Å³ per formula unit, formation energy -1.183 eV/atom

Cs2AgNbSe4
Space group Fddd (No. 70), 64 atoms in the conventional cell, origin choice 2
Cell: a = 6.065 Å, b = 14.334 Å, c = 24.884 Å
Cs ×16 at 0.1250 0.6250 0.3057; neighbours 8 Se at 3.59–3.88 Å
Nb ×8 at 0.1250 0.6250 0.1250; neighbours 4 Se at 2.41 Å
Ag ×8 at 0.8750 0.3750 0.3750; neighbours 4 Se at 2.63 Å
Se ×32 at 0.6541 0.7755 0.3182; neighbours 1 Nb at 2.41 Å, 1 Ag at 2.63 Å, 4 Cs at 3.59–3.88 Å
Volume 270.4 Å³ per formula unit, formation energy -1.083 eV/atom

CsAgNpS3
Space group Cmcm (No. 63), 24 atoms in the conventional cell
Cell: a = 4.079 Å, b = 15.082 Å, c = 10.418 Å
Cs ×4 at 0.0000 0.2415 0.7500; neighbours 8 S at 3.46–3.69 Å
Np ×4 at 0.0000 0.5000 0.0000; neighbours 6 S at 2.72–2.74 Å
Ag ×4 at 0.5000 0.4555 0.7500; neighbours 4 S at 2.48–2.55 Å
S ×4 at 0.5000 0.0565 0.7500; neighbours 2 Ag at 2.55 Å, 2 Np at 2.74 Å, 2 Cs at 3.46 Å
S ×8 at 0.5000 0.3830 0.9634; neighbours 1 Ag at 2.48 Å, 2 Np at 2.72 Å, 3 Cs at 3.53–3.69 Å
Volume 160.2 Å³ per formula unit, formation energy -1.424 eV/atom

CsAgO
Space group I4/mmm (No. 139), 24 atoms in the conventional cell
Cell: a = 10.157 Å, c = 6.105 Å
Cs ×8 at 0.0000 0.6939 0.5000; neighbours 4 O at 2.94–3.06 Å
Ag ×8 at 0.1431 0.8569 0.0000; neighbours 2 O at 2.05 Å
O ×8 at 0.0000 0.2853 0.0000; neighbours 2 Ag at 2.05 Å, 4 Cs at 2.94–3.06 Å
Volume 78.7 Å³ per formula unit, formation energy -0.898 eV/atom
Same arrangement of atoms: CsAuO, RbAuO

CsPr2Ag3Te5
Space group Cmcm (No. 63), 44 atoms in the conventional cell
Cell: a = 4.592 Å, b = 16.084 Å, c = 18.670 Å
Cs ×4 at 0.5000 0.4413 0.7500; neighbours 8 Te at 3.77–3.83 Å, 7 Ag at 4.19–4.75 Å, 2 Cs at 4.59 Å, 6 Pr at 4.96–5.49 Å
Pr ×8 at 0.5000 0.3098 0.4065; neighbours 6 Te at 3.11–3.20 Å, 5 Ag at 3.64–3.78 Å, 4 Pr at 4.59 Å, 3 Cs at 4.96–5.49 Å
Ag ×4 at 0.5000 0.1594 0.7500; neighbours 4 Te at 2.77–2.91 Å, 4 Pr at 3.75 Å, 3 Cs at 4.19–4.53 Å
Ag ×8 at 0.0000 0.4132 0.9712; neighbours 4 Te at 2.81–2.90 Å, 1 Ag at 2.99 Å, 3 Pr at 3.64–3.78 Å, 2 Cs at 4.75 Å
Te ×8 at 0.0000 0.4415 0.3795; neighbours 3 Ag at 2.82–2.91 Å, 2 Pr at 3.17 Å, 2 Cs at 3.83 Å
Te ×8 at 0.5000 0.3270 0.9263; neighbours 2 Ag at 2.81 Å, 3 Pr at 3.14–3.20 Å, 1 Cs at 3.77 Å
Te ×4 at 0.0000 0.2557 0.7500; neighbours 2 Ag at 2.77 Å, 2 Pr at 3.11 Å, 2 Cs at 3.77 Å
Volume 344.8 Å³ per formula unit, formation energy -1.080 eV/atom

Cs2AgSbS4
Space group P-1 (No. 2), 16 atoms in the conventional cell
Cell: a = 6.875 Å, b = 7.262 Å, c = 10.916 Å, α = 73.88 °, β = 75.67 °, γ = 71.72 °
Cs ×2 at 0.7183 0.7552 0.5988; neighbours 8 S at 3.38–4.13 Å
Cs ×2 at 0.7570 0.5063 0.1935; neighbours 9 S at 3.51–4.00 Å
Ag ×2 at 0.6209 0.0878 0.0718; neighbours 4 S at 2.49–2.84 Å
Sb ×2 at 0.8733 0.1347 0.7647; neighbours 4 S at 2.32–2.35 Å
S ×2 at 0.2603 0.6280 0.1082; neighbours 1 Sb at 2.33 Å, 1 Ag at 2.61 Å, 4 Cs at 3.54–3.72 Å
S ×2 at 0.7628 0.9475 0.2769; neighbours 1 Sb at 2.34 Å, 1 Ag at 2.49 Å, 4 Cs at 3.38–3.89 Å
S ×2 at 0.7490 0.2613 0.5711; neighbours 1 Sb at 2.32 Å, 6 Cs at 3.62–4.13 Å
S ×2 at 0.2247 0.1539 0.1137; neighbours 1 Sb at 2.35 Å, 2 Ag at 2.56–2.84 Å, 3 Cs at 3.51–3.57 Å
Volume 244.7 Å³ per formula unit, formation energy -0.825 eV/atom

Cs3Ag9Sb4S12
Space group I-4 (No. 82), 56 atoms in the conventional cell
Cell: a = 10.937 Å, c = 11.817 Å
Cs ×2 at 0.5000 0.0000 0.7500; neighbours 8 S at 3.46–3.60 Å
Cs ×4 at 0.5000 0.0000 0.0725; neighbours 8 S at 3.46–3.68 Å
Ag ×2 at 0.5000 0.5000 0.5000; neighbours 4 S at 2.74 Å
Ag ×8 at 0.3148 0.6740 0.4204; neighbours 4 S at 2.51–2.97 Å
Ag ×8 at 0.8399 0.8343 0.4182; neighbours 3 S at 2.51–2.55 Å
Sb ×8 at 0.6091 0.6316 0.2405; neighbours 3 S at 2.41–2.45 Å
S ×8 at 0.3076 0.1643 0.2511; neighbours 1 Sb at 2.41 Å, 2 Ag at 2.51–2.55 Å, 2 Cs at 3.46–3.48 Å
S ×8 at 0.0566 0.7586 0.4098; neighbours 1 Sb at 2.43 Å, 3 Ag at 2.51–2.97 Å, 2 Cs at 3.46–3.48 Å
S ×8 at 0.7220 0.5553 0.4049; neighbours 1 Sb at 2.45 Å, 3 Ag at 2.55–2.74 Å, 2 Cs at 3.60–3.68 Å
Volume 706.8 Å³ per formula unit, formation energy -0.476 eV/atom

Cs2AgTaS4
Space group Fddd (No. 70), 64 atoms in the conventional cell, origin choice 2
Cell: a = 5.940 Å, b = 13.950 Å, c = 24.236 Å
Cs ×16 at 0.3750 0.8750 0.0547; neighbours 8 S at 3.51–3.85 Å
Ta ×8 at 0.8750 0.8750 0.3750; neighbours 4 S at 2.29 Å
Ag ×8 at 0.8750 0.3750 0.3750; neighbours 4 S at 2.54 Å
S ×32 at 0.0897 0.2781 0.9300; neighbours 1 Ta at 2.29 Å, 1 Ag at 2.54 Å, 4 Cs at 3.51–3.85 Å
Volume 251.0 Å³ per formula unit, formation energy -1.222 eV/atom